## Crystal structures (calculated, ±0.03 eV per atom)

Y2S3
Space group Pnma (No. 62), 20 atoms in the conventional cell
Cell: a = 10.569 Å, b = 3.846 Å, c = 10.387 Å
Y ×4 at 0.4899 0.2500 0.1875
Y ×4 at 0.6927 0.7500 0.4960
S ×4 at 0.5461 0.2500 0.6261
S ×4 at 0.6188 0.7500 0.0550
S ×4 at 0.7276 0.2500 0.3027
Volume 105.6 Å³ per formula unit, formation energy -12.18 eV per formula unit

---

YS2
Space group P-1 (No. 2), 6 atoms in the conventional cell
Cell: a = 4.005 Å, b = 5.333 Å, c = 7.096 Å, α = 69.31 °, β = 76.19 °, γ = 88.69 °
Y ×2 at 0.6904 0.6649 0.1873
S ×2 at 0.9148 0.3014 0.5218
S ×2 at 0.3003 0.7897 0.9098
Volume 68.7 Å³ per formula unit, formation energy -6.06 eV per formula unit

---

YZrS2
Space group R-3m (No. 166), 12 atoms in the conventional cell
Cell: a = 3.785 Å, c = 18.278 Å
Y ×3 at 0.3333 0.6667 0.6667
Zr ×3 at 0.0000 0.0000 0.5000
S ×6 at 0.6667 0.3333 0.5799
Volume 75.6 Å³ per formula unit, formation energy -7.72 eV per formula unit

---

Y2ZrS5
Space group Pnma (No. 62), 32 atoms in the conventional cell
Cell: a = 11.463 Å, b = 7.699 Å, c = 7.207 Å
Y ×8 at 0.6787 0.4976 0.0231
Zr ×4 at 0.5065 0.7500 0.5769
S ×8 at 0.4062 0.9620 0.3378
S ×4 at 0.6818 0.7500 0.3311
S ×4 at 0.5029 0.7500 0.9494
S ×4 at 0.2911 0.7500 0.6902
Volume 159.0 Å³ per formula unit, formation energy -17.66 eV per formula unit

---

YbS
Space group Fm-3m (No. 225), 8 atoms in the conventional cell
Cell: a = 5.654 Å
Yb ×4 at 0.0000 0.0000 0.5000
S ×4 at 0.5000 0.0000 0.5000
Volume 45.2 Å³ per formula unit, formation energy -4.77 eV per formula unit

---

YbS2
Space group Fddd (No. 70), 24 atoms in the conventional cell, origin choice 2
Cell: a = 4.151 Å, b = 8.981 Å, c = 13.229 Å
Yb ×8 at 0.3750 0.3750 0.3750
S ×16 at 0.8750 0.3750 0.5119
Volume 61.6 Å³ per formula unit, formation energy -4.60 eV per formula unit

---

ZnS
Space group P1 (No. 1), 100 atoms in the conventional cell
Cell: a = 12.075 Å, b = 12.323 Å, c = 14.319 Å, α = 95.48 °, β = 92.52 °, γ = 91.48 °
Zn: neighbours 1 to 4 S at 2.21–2.76 Å, 0 to 2 Zn at 2.33–2.49 Å
S: neighbours 0 to 2 S at 2.07–2.14 Å, 0 to 5 Zn at 2.21–2.76 Å
Volume 42.4 Å³ per formula unit, formation energy -1.23 eV per formula unit

---

ZnS
Space group P1 (No. 1), 100 atoms in the conventional cell
Cell: a = 11.725 Å, b = 13.558 Å, c = 13.670 Å, α = 89.73 °, β = 88.56 °, γ = 82.28 °
Zn: neighbours 0 to 4 S at 2.19–2.78 Å, 0 to 2 Zn at 2.43–2.80 Å
S: neighbours 0 to 5 Zn at 2.19–2.78 Å, 0 to 2 S at 2.07–2.22 Å
Volume 43.1 Å³ per formula unit, formation energy -0.99 eV per formula unit